## Crystal structure (computed, machine-learned potential, ±3 kJ/mol per atom)

### AgCa2Ni2V3O12
Space group I4_1/acd (No. 142), 160 atoms in the conventional cell, origin choice 2
Cell: a = 12.362 Å, c = 12.332 Å
Ca ×16 at 0.6212 0.5000 0.7500; neighbours 8 O at 2.40–2.52 Å
V ×16 at 0.7500 0.6218 0.0000; neighbours 4 O at 1.71–1.73 Å
V ×8 at 0.5000 0.2500 0.6250; neighbours 4 O at 1.72 Å
Ni ×16 at 0.5000 0.5000 0.5000; neighbours 6 O at 2.05 Å
Ag ×8 at 0.5000 0.7500 0.1250; neighbours 8 O at 2.51–2.58 Å
O ×32 at 0.7833 0.4039 0.8012; neighbours 1 V at 1.73 Å, 1 Ni at 2.05 Å, 2 Ca at 2.41–2.52 Å
O ×32 at 0.7028 0.7089 0.0963; neighbours 1 V at 1.71 Å, 1 Ni at 2.05 Å, 1 Ca at 2.40 Å, 1 Ag at 2.58 Å
O ×32 at 0.0989 0.3053 0.7934; neighbours 1 V at 1.72 Å, 1 Ni at 2.06 Å, 1 Ca at 2.48 Å, 1 Ag at 2.51 Å
Volume 235.6 Å³ per formula unit, formation energy -4501 kJ/mol
Same arrangement of atoms: AgCa2Mn2V3O12, NaCa2Mg2As3O12, KCa2Mg2V3O12, NaCa2Co2V3O12

---

## Crystal structure (±0.7 kcal/mol per atom)

Y2HfO5
Space group P2_1/c (No. 14), 32 atoms in the conventional cell
Cell: a = 9.424 Å, b = 7.115 Å, c = 6.443 Å, β = 105.25 °
Y ×4 at 0.6453 0.3713 0.4620; neighbours 8 O at 2.23–2.88 Å
Y ×4 at 0.9743 0.3738 0.2583; neighbours 7 O at 2.24–2.41 Å
Hf ×4 at 0.6809 0.8892 0.4430; neighbours 6 O at 1.97–2.96 Å
O ×4 at 0.6686 0.6675 0.6230; neighbours 2 Hf at 1.98–2.07 Å, 2 Y at 2.33–2.88 Å
O ×4 at 0.5413 0.1035 0.2596; neighbours 2 Hf at 2.15–2.96 Å, 3 Y at 2.37–2.56 Å
O ×4 at 0.7185 0.3974 0.1559; neighbours 1 Hf at 2.01 Å, 3 Y at 2.26–2.33 Å
O ×4 at 0.8906 0.1122 0.0655; neighbours 4 Y at 2.23–2.32 Å
O ×4 at 0.8968 0.6307 0.0119; neighbours 1 Hf at 1.97 Å, 3 Y at 2.37–2.41 Å
Volume 104.2 Å³ per formula unit, formation energy -714 kcal/mol